# Crystal structures (calculated, from a machine-learned potential, ±0.04 eV per atom)

TiS
Space group R-3m (No. 166), 18 atoms in the conventional cell
Cell: a = 3.437 Å, c = 26.593 Å
Ti ×3 at 0.0000 0.0000 0.5000
Ti ×6 at 0.0000 0.0000 0.3824
S ×3 at 0.3333 0.6667 0.6667
S ×6 at 0.6667 0.3333 0.5568
Volume 30.2 Å³ per formula unit

Ti5S8
Space group R3m (No. 160), 39 atoms in the conventional cell
Cell: a = 3.413 Å, c = 69.243 Å
Ti ×3 at 0.3333 0.6667 0.6666
Ti ×3 at 0.0000 0.0000 0.5021
Ti ×3 at 0.3333 0.6667 0.4157
Ti ×3 at 0.6667 0.3333 0.5838
Ti ×3 at 0.0000 0.0000 0.4560
S ×3 at 0.3333 0.6667 0.4792
S ×3 at 0.6667 0.3333 0.6463
S ×3 at 0.3333 0.6667 0.3536
S ×3 at 0.6667 0.3333 0.5217
S ×3 at 0.0000 0.0000 0.3957
S ×3 at 0.3333 0.6667 0.5634
S ×3 at 0.6667 0.3333 0.4367
S ×3 at 0.0000 0.0000 0.6041
Volume 232.8 Å³ per formula unit, formation energy -18.76 eV per formula unit

TiS
Space group P6_3/mmc (No. 194), 4 atoms in the conventional cell
Cell: a = 3.287 Å, c = 6.477 Å
Ti ×2 at 0.6667 0.3333 0.7500
S ×2 at 0.0000 0.0000 0.5000
Volume 30.3 Å³ per formula unit
Same arrangement of atoms: TaN, NbN

TlTi5S8
Space group C2/m (No. 12), 28 atoms in the conventional cell
Cell: a = 17.738 Å, b = 3.407 Å, c = 8.742 Å, β = 104.05 °
Ti ×4 at 0.2070 0.0000 0.3499
Ti ×4 at 0.3420 0.5000 0.0089
Ti ×2 at 0.0000 0.5000 0.0000
Tl ×2 at 0.5000 0.5000 0.5000
S ×4 at 0.0747 0.0000 0.1703
S ×4 at 0.3383 0.0000 0.4991
S ×4 at 0.4130 0.0000 0.1790
S ×4 at 0.2409 0.5000 0.1654
Volume 256.2 Å³ per formula unit, formation energy -20.59 eV per formula unit

TiU2S5
Space group Pnma (No. 62), 32 atoms in the conventional cell
Cell: a = 10.812 Å, b = 7.973 Å, c = 7.020 Å
U ×8 at 0.1701 0.0001 0.5751
Ti ×4 at 0.0075 0.2500 0.0732
S ×8 at 0.9323 0.4663 0.8152
S ×4 at 0.1964 0.2500 0.8682
S ×4 at 0.0063 0.2500 0.4408
S ×4 at 0.7892 0.2500 0.1474
Volume 151.3 Å³ per formula unit, formation energy -14.16 eV per formula unit

TiVS2
Space group Pmc2_1 (No. 26), 8 atoms in the conventional cell
Cell: a = 3.315 Å, b = 5.797 Å, c = 6.004 Å
Ti ×2 at 0.0000 0.5547 0.5089
V ×2 at 0.5000 0.9465 0.4877
S ×2 at 0.0000 0.1639 0.7202
S ×2 at 0.5000 0.3252 0.2833
Volume 57.7 Å³ per formula unit, formation energy -5.41 eV per formula unit

Ti2VS4
Space group C2/m (No. 12), 14 atoms in the conventional cell
Cell: a = 12.922 Å, b = 3.370 Å, c = 5.981 Å, β = 116.64 °
Ti ×4 at 0.2559 0.0000 0.2805
V ×2 at 0.5000 0.5000 0.0000
S ×4 at 0.1165 0.0000 0.4472
S ×4 at 0.3698 0.0000 0.0329
Volume 116.4 Å³ per formula unit, formation energy -10.29 eV per formula unit

Ti3VS6
Space group R-3 (No. 148), 30 atoms in the conventional cell
Cell: a = 5.877 Å, c = 17.308 Å
Ti ×3 at 0.0000 0.0000 0.0000
Ti ×6 at 0.0000 0.0000 0.6693
V ×3 at 0.6667 0.3333 0.8333
S ×18 at 0.0005 0.6646 0.7507
Volume 172.6 Å³ per formula unit, formation energy -14.82 eV per formula unit
Same arrangement of atoms: FeTi3S6, CoHf3S6, NiTi3S6